# Lowest-energy products of mixtures of solids, 0 K (computed, from a machine-learned potential)

MgBr2 + Pa: no products of lower energy found

Ce2O3 + Ag: no products of lower energy found

PuO2 + Yb2O3: no products of lower energy found

---

3 HfS2 + 4 Er ⟶ 4 ErS + Hf2S + HfS   -887 ± 40 kJ/mol
Pr2Se3 + Bi: no products of lower energy found
Ag2S + Ba ⟶ 2 Ag + BaS   -444 ± 13 kJ/mol
Ce2S3 + Dy2S3 ⟶ 2 CeDyS3   -19 ± 20 kJ/mol
K2S + Os: no products of lower energy found
LuF3 + Sn: no products of lower energy found
CaI2 + DyI3: no products of lower energy found
Ga2S3 + ThS2: no products of lower energy found
11 HoCl3 + 11 Nd ⟶ 6 Ho + Ho5Cl11 + 11 NdCl2   -874 ± 80 kJ/mol
LuBr3 + ZrBr4: no products of lower energy found

---

SiCl4 + 5 Mo -> 2 MoCl2 + Mo3Si   -0.22 ± 0.2 eV
TbI3 + MgI2: no products of lower energy found
TaCl5 + MgCl2: no products of lower energy found
3 Ag2Se + 2 Nd -> 6 Ag + Nd2Se3   -9.74 ± 0.4 eV
SnBr4 + Hf -> Sn + HfBr4   -3.50 ± 0.12 eV
MgCl2 + Be: no products of lower energy found
IrO2 + 4 K -> Ir + 2 K2O   -4.67 ± 0.14 eV
LiBr + Ca: no products of lower energy found
RuSe2 + SnSe2: no products of lower energy found
2 Yb2Se3 + 3 Zr -> 4 YbSe + Zr2Se + ZrSe   -4.32 ± 0.5 eV